Mixtures of solids and their lowest-energy products at 0 K (computed)

Ac2S3 + 3 Ce ⟶ 2 Ac + 3 CeS
Formation energies (kJ/mol): Ac2S3 -1199.6; Ce 0.0; Ac 0.0; CeS -458.6.
ΔE = 2×(0.0) + 3×(-458.6) − 1×(-1199.6) − 3×(0.0) ≈ -176 ± 70 kJ/mol

Ho2O3 + Nd: no products of lower energy found

Eu2S3 + Pm ⟶ 2 EuS + PmS
Formation energies (kJ/mol): Eu2S3 -970.6; Pm 0.0; EuS -478.1; PmS -462.2.
ΔE = 2×(-478.1) + 1×(-462.2) − 1×(-970.6) − 1×(0.0) ≈ -448 ± 20 kJ/mol

2 WO3 + 3 Mn ⟶ W + 2 MnO + MnWO4
Formation energies (kJ/mol): WO3 -851; Mn 0; W 0; MnO -394; MnWO4 -1327.
ΔE = 1×(0) + 2×(-394) + 1×(-1327) − 2×(-851) − 3×(0) = -413 ± 20 kJ/mol

2 KCl + SnCl4 ⟶ K2SnCl6
Formation energies (kJ/mol): KCl -436.90; SnCl4 -547.43; K2SnCl6 -1504.66.
ΔE = 1×(-1504.66) − 2×(-436.90) − 1×(-547.43) ≈ -83 ± 6 kJ/mol

VCl5 + TcCl4: no products of lower energy found

6 CuTe + 4 ZrTe2 ⟶ ZrTe5 + 3 ZrCu2Te3
Formation energies (kJ/mol): CuTe -25.1; ZrTe2 -297.1; ZrTe5 -330.1; ZrCu2Te3 -372.1.
ΔE = 1×(-330.1) + 3×(-372.1) − 6×(-25.1) − 4×(-297.1) ≈ -107 ± 70 kJ/mol

PuF4 + ThF4: no products of lower energy found

Relaxed crystal structures (±0.9 kcal/mol per atom)

### AcSe3
Space group P6_3/mmc (No. 194), 8 atoms in the conventional cell
Cell: a = 6.199 Å, c = 6.019 Å
Ac ×2 at 0.3333 0.6667 0.7500; neighbours 12 Se at 3.10–3.45 Å
Se ×6 at 0.1754 0.3508 0.2500; neighbours 4 Ac at 3.10–3.45 Å
Volume 100.2 Å³ per formula unit, formation energy -110 kcal/mol

### BaXe5Nb2F22
Space group Fmmm (No. 69), 120 atoms in the conventional cell
Cell: a = 12.027 Å, b = 13.635 Å, c = 13.690 Å
Ba ×4 at 0.5000 0.0000 0.0000; neighbours 12 F at 2.74–2.96 Å
Nb ×8 at 0.7500 0.0000 0.7500; neighbours 6 F at 1.89 Å
Xe ×4 at 0.0000 0.0000 0.0000; neighbours 2 F at 1.99 Å
Xe ×8 at 0.7500 0.7500 0.0000; neighbours 2 F at 2.00 Å
Xe ×8 at 0.0000 0.2500 0.7500; neighbours 2 F at 2.00 Å
F ×8 at 0.0000 0.6460 0.5000; neighbours 1 Xe at 1.99 Å
F ×16 at 0.6874 0.8859 0.0000; neighbours 1 Xe at 2.00 Å, 1 Ba at 2.74 Å
F ×16 at 0.0000 0.1790 0.6219; neighbours 1 Xe at 2.00 Å, 1 Ba at 2.96 Å
F ×16 at 0.6222 0.0000 0.8315; neighbours 1 Nb at 1.90 Å, 1 Ba at 2.74 Å
F ×32 at 0.8171 0.9019 0.8277; neighbours 1 Nb at 1.89 Å
Volume 561.2 Å³ per formula unit, formation energy -1372 kcal/mol